Crystal structures (calculated, from a machine-learned potential, ±5 kJ/mol per atom)

### CeN2
Space group Cm (No. 8), 18 atoms in the conventional cell
Cell: a = 11.879 Å, b = 4.620 Å, c = 5.806 Å, β = 117.02 °
Ce ×2 at 0.3751 0.0000 0.0980
Ce ×2 at 0.1683 0.0000 0.4541
Ce ×2 at 0.0888 0.5000 0.8362
N ×2 at 0.1551 0.0000 0.8261
N ×2 at 0.1071 0.5000 0.2388
N ×2 at 0.3187 0.5000 0.1122
N ×2 at 0.3726 0.0000 0.7119
N ×2 at 0.1026 0.5000 0.4641
N ×2 at 0.4344 0.5000 0.2146
Volume 47.3 Å³ per formula unit, formation energy -249 kJ/mol

### Li9Co5Mn2O16
Space group P2/m (No. 10), 32 atoms in the conventional cell
Cell: a = 4.844 Å, b = 11.270 Å, c = 4.944 Å, β = 108.94 °
Li ×2 at 0.5000 0.1117 0.0000
Li ×1 at 0.0000 0.0000 0.0000
Li ×2 at 0.0000 0.7536 0.0000
Li ×2 at 0.5000 0.6256 0.0000
Li ×1 at 0.0000 0.5000 0.0000
Li ×1 at 0.5000 0.0000 0.5000
Mn ×2 at 0.5000 0.2454 0.5000
Co ×2 at 0.0000 0.1233 0.5000
Co ×2 at 0.0000 0.6244 0.5000
Co ×1 at 0.5000 0.5000 0.5000
O ×4 at 0.7570 0.2523 0.2796
O ×4 at 0.2553 0.1346 0.2725
O ×2 at 0.7797 0.0000 0.2724
O ×4 at 0.2604 0.6234 0.2795
O ×2 at 0.7611 0.5000 0.2829
Volume 255.3 Å³ per formula unit, formation energy -5901 kJ/mol